Crystal structures (calculated, from a machine-learned potential, ±0.03 eV/atom)

### Sr5Co4O12
Space group P-3c1 (No. 165), 126 atoms in the conventional cell
Cell: a = 9.484 Å, c = 19.819 Å
Sr ×12 at 0.6481 0.9959 0.3542; neighbours 9 O at 2.46–2.86 Å
Sr ×12 at 0.6979 0.6666 0.0485; neighbours 9 O at 2.43–3.20 Å
Sr ×6 at 0.3535 0.3535 0.7500; neighbours 10 O at 2.45–3.07 Å
Co ×4 at 0.6667 0.3333 0.5825; neighbours 6 O at 1.88–1.91 Å, 2 Co at 2.40–2.57 Å
Co ×4 at 0.6667 0.3333 0.4527; neighbours 6 O at 2.03–2.07 Å, 2 Co at 2.56 Å
Co ×4 at 0.3333 0.6667 0.6764; neighbours 6 O at 1.86–1.92 Å, 2 Co at 2.38–2.56 Å
Co ×2 at 0.0000 0.0000 0.0000; neighbours 6 O at 1.90 Å, 2 Co at 2.46 Å
Co ×4 at 0.0000 0.0000 0.8761; neighbours 6 O at 1.86–1.94 Å, 2 Co at 2.46–2.50 Å
Co ×4 at 0.6667 0.3333 0.2036; neighbours 6 O at 1.88 Å, 2 Co at 2.38–2.40 Å
Co ×2 at 0.0000 0.0000 0.2500; neighbours 6 O at 1.90 Å, 2 Co at 2.50 Å
O ×12 at 0.4859 0.6568 0.9752; neighbours 2 Co at 1.88–2.07 Å, 4 Sr at 2.44–2.86 Å
O ×12 at 0.1112 0.1679 0.8148; neighbours 2 Co at 1.86–1.90 Å, 3 Sr at 2.45–3.20 Å
O ×12 at 0.3300 0.8195 0.3555; neighbours 2 Co at 1.88–1.91 Å, 4 Sr at 2.46–2.68 Å
O ×12 at 0.1809 0.6711 0.6184; neighbours 2 Co at 1.86–2.03 Å, 4 Sr at 2.43–3.07 Å
O ×12 at 0.8217 0.4912 0.2619; neighbours 2 Co at 1.88–1.92 Å, 4 Sr at 2.46–2.79 Å
O ×12 at 0.1666 0.0251 0.9394; neighbours 2 Co at 1.90–1.94 Å, 4 Sr at 2.52–2.71 Å
Volume 257.3 Å³ per formula unit, formation energy -2.205 eV/atom

### Sr6Co5O15
Space group R32 (No. 155), 78 atoms in the conventional cell
Cell: a = 9.458 Å, c = 12.267 Å
Sr ×9 at 0.0270 0.3333 0.8333; neighbours 10 O at 2.43–3.22 Å
Sr ×9 at 0.0105 0.6667 0.6667; neighbours 10 O at 2.46–3.13 Å
Co ×6 at 0.6667 0.3333 0.0405; neighbours 6 O at 1.86–1.94 Å, 2 Co at 2.41–2.54 Å
Co ×6 at 0.6667 0.3333 0.2373; neighbours 6 O at 1.89 Å, 2 Co at 2.36–2.41 Å
Co ×3 at 0.6667 0.3333 0.8333; neighbours 6 O at 1.93 Å, 2 Co at 2.54 Å
O ×18 at 0.8269 0.3610 0.7257; neighbours 2 Co at 1.86–1.93 Å, 4 Sr at 2.43–3.22 Å
O ×18 at 0.5037 0.3205 0.5246; neighbours 2 Co at 1.89–1.94 Å, 4 Sr at 2.46–2.83 Å
O ×9 at 0.1772 0.5105 0.6667; neighbours 2 Co at 1.89 Å, 4 Sr at 2.57–2.64 Å
Volume 316.8 Å³ per formula unit, formation energy -2.171 eV/atom

### Sr2Co2O5
Space group Pnma (No. 62), 36 atoms in the conventional cell
Cell: a = 5.413 Å, b = 15.689 Å, c = 5.567 Å
Sr ×8 at 0.9975 0.6105 0.5123; neighbours 9 O at 2.41–3.13 Å
Co ×4 at 0.0369 0.2500 0.9370; neighbours 4 O at 1.82–1.91 Å
Co ×4 at 0.5000 0.0000 0.5000; neighbours 6 O at 1.85–2.24 Å
O ×4 at 0.6163 0.7500 0.1286; neighbours 2 Co at 1.91 Å, 2 Sr at 2.41 Å
O ×8 at 0.7608 0.0059 0.7637; neighbours 2 Co at 1.85–2.04 Å, 4 Sr at 2.56–2.63 Å
O ×8 at 0.9864 0.1418 0.0431; neighbours 2 Co at 1.82–2.24 Å, 4 Sr at 2.52–3.13 Å
Volume 118.2 Å³ per formula unit, formation energy -2.116 eV/atom

### Sr3Co2O9
Space group C2/m (No. 12), 28 atoms in the conventional cell
Cell: a = 21.897 Å, b = 3.849 Å, c = 3.912 Å, β = 93.69 °
Sr ×4 at 0.3314 0.0000 0.4287; neighbours 11 O at 2.49–2.96 Å
Sr ×2 at 0.0000 0.5000 0.5000; neighbours 12 O at 2.72–2.74 Å
Co ×4 at 0.0849 0.0000 0.0317; neighbours 6 O at 1.86–1.98 Å
O ×4 at 0.4127 0.0000 0.9653; neighbours 2 Co at 1.93 Å, 4 Sr at 2.62–2.74 Å
O ×4 at 0.1735 0.0000 0.9976; neighbours 1 O at 1.41 Å, 1 Co at 1.95 Å, 4 Sr at 2.54–2.96 Å
O ×4 at 0.2159 0.0000 0.2836; neighbours 1 O at 1.41 Å, 3 Sr at 2.49–2.56 Å
O ×4 at 0.0886 0.0000 0.5280; neighbours 2 Co at 1.94–1.98 Å, 4 Sr at 2.60–2.73 Å
O ×2 at 0.5000 0.5000 0.0000; neighbours 2 Co at 1.86 Å, 4 Sr at 2.74 Å
Volume 164.5 Å³ per formula unit, formation energy -1.788 eV/atom

### Sr2CoO4
Space group I4_1/acd (No. 142), 56 atoms in the conventional cell, origin choice 2
Cell: a = 5.328 Å, c = 24.865 Å
Sr ×16 at 0.5000 0.7500 0.9468; neighbours 9 O at 2.48–2.67 Å
Co ×8 at 0.0000 0.7500 0.3750; neighbours 6 O at 1.85–1.95 Å
O ×16 at 0.5000 0.7500 0.0465; neighbours 1 Co at 1.95 Å, 5 Sr at 2.48–2.67 Å
O ×16 at 0.7453 0.0047 0.3750; neighbours 2 Co at 1.85–1.92 Å, 4 Sr at 2.59 Å
Volume 88.2 Å³ per formula unit, formation energy -2.296 eV/atom

### Sr3CoTaO7
Space group I4mm (No. 107), 24 atoms in the conventional cell
Cell: a = 3.903 Å, c = 21.099 Å
Sr ×2 at 0.5000 0.5000 0.0181; neighbours 12 O at 2.55–3.20 Å
Sr ×2 at 0.0000 0.0000 0.3080; neighbours 9 O at 2.32–2.76 Å
Sr ×2 at 0.5000 0.5000 0.1815; neighbours 9 O at 2.62–2.78 Å
Ta ×2 at 0.5000 0.5000 0.4031; neighbours 6 O at 1.89–2.05 Å
Co ×2 at 0.0000 0.0000 0.1044; neighbours 6 O at 1.96–2.36 Å
O ×2 at 0.0000 0.0000 0.1980; neighbours 1 Co at 1.97 Å, 5 Sr at 2.32–2.78 Å
O ×2 at 0.5000 0.5000 0.3059; neighbours 1 Ta at 2.05 Å, 5 Sr at 2.62–2.76 Å
O ×2 at 0.5000 0.5000 0.4928; neighbours 1 Ta at 1.89 Å, 1 Co at 2.36 Å, 4 Sr at 2.81 Å
O ×4 at 0.5000 0.0000 0.0960; neighbours 2 Co at 1.96 Å, 4 Sr at 2.55–2.66 Å
O ×4 at 0.0000 0.5000 0.3981; neighbours 2 Ta at 1.95 Å, 4 Sr at 2.73–3.20 Å
Volume 160.7 Å³ per formula unit, formation energy -2.850 eV/atom
Same arrangement of atoms: Sr3CoNbO7, Sr3FeMoO7, Sr3FeRuO7, Sr3CoRuO7